# Crystal structures (calculated, machine-learned potential, ±0.05 eV per atom)

Sm2InNbO7
Space group Imma (No. 74), 44 atoms in the conventional cell
Cell: a = 7.304 Å, b = 7.529 Å, c = 10.494 Å
Sm ×4; neighbours 8 O at 2.23–2.70 Å
Sm ×4; neighbours 8 O at 2.31–2.56 Å
Nb ×4; neighbours 6 O at 1.97 Å
In ×4; neighbours 6 O at 2.12–2.17 Å
O ×4; neighbours 4 Sm at 2.23–2.31 Å
O ×4; neighbours 2 Nb at 1.99 Å, 2 Sm at 2.70 Å
O ×4; neighbours 2 In at 2.12 Å, 2 Sm at 2.44 Å
O ×16; neighbours 1 Nb at 1.97 Å, 1 In at 2.17 Å, 2 Sm at 2.49–2.56 Å
Volume 144.3 Å³ per formula unit, formation energy −34.65 eV per formula unit

---

BNH6
Space group P1 (No. 1), 8 atoms in the conventional cell
Cell: a = 4.218 Å, b = 4.852 Å, c = 4.861 Å, α = 67.33 °, β = 70.13 °, γ = 86.41 °
B ×1; neighbours 2 H at 1.19 Å, 1 N at 1.38 Å
H ×1
H ×1; neighbours 1 B at 1.19 Å
H ×1
H ×1; neighbours 1 B at 1.19 Å
H ×1; neighbours 1 N at 1.01 Å
H ×1; neighbours 1 N at 1.01 Å
N ×1; neighbours 2 H at 1.01 Å, 1 B at 1.38 Å
Volume 86.1 Å³ per formula unit, formation energy −1.56 eV per formula unit

---

KCaDyWO6
Space group F-43m (No. 216), 40 atoms in the conventional cell
Cell: a = 8.223 Å
K ×4; neighbours 12 O at 2.91 Å
Ca ×4; neighbours 12 O at 2.91 Å
Dy ×4; neighbours 6 O at 2.20 Å
W ×4; neighbours 6 O at 1.91 Å
O ×24; neighbours 1 W at 1.91 Å, 1 Dy at 2.20 Å, 2 Ca at 2.91 Å, 2 K at 2.91 Å
Volume 139.0 Å³ per formula unit, formation energy −28.65 eV per formula unit
Same arrangement of atoms: NaPrHfNbO6, BaCaNdNbO6, KEuHfZrO6, BaSrTbSbO6

---

CeSi2
Space group I4_1/amd (No. 141), 12 atoms in the conventional cell
Cell: a = 4.210 Å, c = 13.765 Å
Ce ×4; neighbours 12 Si at 3.10–3.20 Å, 8 Ce at 4.03–4.21 Å
Si ×8; neighbours 3 Si at 2.33–2.38 Å, 6 Ce at 3.10–3.20 Å
Volume 61.0 Å³ per formula unit, formation energy −2.10 eV per formula unit
Same arrangement of atoms: PuSi2, BaGe2, PrSi2, YbSi2

---

BaSrSmSbO6
Space group P222 (No. 16), 40 atoms in the conventional cell
Cell: a = 8.375 Å, b = 8.405 Å, c = 8.413 Å
Ba ×1; neighbours 12 O at 2.89–3.10 Å
Ba ×1; neighbours 12 O at 2.89–3.05 Å
Ba ×1; neighbours 12 O at 2.72–3.20 Å
Ba ×1; neighbours 12 O at 2.74–3.37 Å
Sr ×1; neighbours 12 O at 2.57–3.33 Å
Sr ×1; neighbours 12 O at 2.61–3.30 Å
Sr ×1; neighbours 12 O at 2.64–3.38 Å
Sr ×1; neighbours 12 O at 2.58–3.22 Å
Sm ×4; neighbours 6 O at 2.25–2.29 Å
Sb ×4; neighbours 6 O at 1.97 Å
O ×4; neighbours 1 Sb at 1.99 Å, 1 Sm at 2.29 Å, 3 Ba at 2.74–3.20 Å, 1 Sr at 3.06 Å
O ×4; neighbours 1 Sb at 1.99 Å, 1 Sm at 2.28 Å, 2 Sr at 2.58–3.00 Å, 2 Ba at 3.00–3.37 Å
O ×4; neighbours 1 Sb at 1.98 Å, 1 Sm at 2.26 Å, 2 Ba at 2.72–3.10 Å, 2 Sr at 2.86–3.22 Å
O ×4; neighbours 1 Sb at 1.97 Å, 1 Sm at 2.25 Å, 3 Sr at 2.64–3.30 Å, 1 Ba at 2.89 Å
O ×4; neighbours 1 Sb at 1.98 Å, 1 Sm at 2.28 Å, 2 Sr at 2.57–3.38 Å, 2 Ba at 2.96–3.05 Å
O ×4; neighbours 1 Sb at 1.98 Å, 1 Sm at 2.28 Å, 2 Sr at 2.61–3.33 Å, 2 Ba at 2.94–3.05 Å
Volume 148.1 Å³ per formula unit, formation energy −29.74 eV per formula unit

---

Sc2Mn12GaGe11
Space group P-6m2 (No. 187), 26 atoms in the conventional cell
Cell: a = 5.124 Å, c = 16.216 Å
Sc ×2; neighbours 8 Ge at 2.75–2.96 Å, 12 Mn at 3.25–3.27 Å
Mn ×6; neighbours 5 Ge at 2.49–2.67 Å, 1 Ga at 2.54 Å, 4 Mn at 2.55–2.57 Å, 2 Sc at 3.25 Å
Mn ×6; neighbours 6 Ge at 2.50–2.66 Å, 4 Mn at 2.56 Å, 2 Sc at 3.27 Å
Ga ×1; neighbours 6 Mn at 2.54 Å, 3 Ge at 2.96 Å
Ge ×2; neighbours 6 Mn at 2.50 Å, 3 Sc at 2.96 Å
Ge ×2; neighbours 6 Mn at 2.49 Å, 3 Sc at 2.96 Å
Ge ×2; neighbours 1 Ge at 2.61 Å, 6 Mn at 2.67 Å, 1 Sc at 2.76 Å
Ge ×2; neighbours 1 Ge at 2.59 Å, 6 Mn at 2.66 Å, 1 Sc at 2.75 Å
Ge ×1; neighbours 6 Mn at 2.51 Å
Ge ×1; neighbours 6 Mn at 2.54 Å, 3 Ga at 2.96 Å
Ge ×1; neighbours 6 Mn at 2.51 Å
Volume 368.7 Å³ per formula unit, formation energy −8.48 eV per formula unit

---

TaNi2Zn
Space group Cm (No. 8), 8 atoms in the conventional cell
Cell: a = 8.944 Å, b = 2.757 Å, c = 4.400 Å, β = 103.66 °
Ta ×2; neighbours 7 Ni at 2.54–2.62 Å, 2 Ta at 2.76 Å, 4 Zn at 2.81–3.15 Å
Zn ×2; neighbours 7 Ni at 2.54–2.66 Å, 2 Zn at 2.76 Å, 4 Ta at 2.81–3.15 Å
Ni ×2; neighbours 3 Zn at 2.55–2.57 Å, 5 Ni at 2.58–2.99 Å, 4 Ta at 2.59–2.61 Å
Ni ×2; neighbours 3 Ta at 2.54–2.62 Å, 4 Zn at 2.54–2.66 Å, 5 Ni at 2.58–2.99 Å
Volume 52.7 Å³ per formula unit, formation energy −0.62 eV per formula unit

---

Mg2Sm3CrS8
Space group R-3m (No. 166), 42 atoms in the conventional cell
Cell: a = 7.815 Å, c = 18.765 Å
Sm ×9; neighbours 6 S at 2.71–2.76 Å
Mg ×6; neighbours 4 S at 2.40–2.51 Å
Cr ×3; neighbours 6 S at 2.52 Å
S ×18; neighbours 1 Mg at 2.51 Å, 1 Cr at 2.52 Å, 2 Sm at 2.76 Å
S ×6; neighbours 1 Mg at 2.40 Å, 3 Sm at 2.71 Å
Volume 330.9 Å³ per formula unit, formation energy −25.46 eV per formula unit
Same arrangement of atoms: Mg2Al3WS8, Mg2In3WS8, Mg2Lu3VS8, Mg2TiV3S8